Crystal structures (calculated, ±5 kJ/mol per atom)

CsFe2Te3
Space group Cmcm (No. 63), 24 atoms in the conventional cell
Cell: a = 10.411 Å, b = 12.477 Å, c = 5.900 Å
Cs ×4 at 0.5000 0.1572 0.7500; neighbours 10 Te at 3.81–4.20 Å, 8 Fe at 4.50–4.75 Å, 4 Cs at 4.91–5.90 Å
Fe ×8 at 0.1377 0.0000 0.5000; neighbours 4 Te at 2.54–2.61 Å, 3 Fe at 2.87–2.95 Å, 4 Cs at 4.50–4.75 Å
Te ×8 at 0.7268 0.8792 0.7500; neighbours 2 Fe at 2.54 Å, 4 Cs at 3.81–4.20 Å
Te ×4 at 0.5000 0.6290 0.7500; neighbours 4 Fe at 2.61 Å, 2 Cs at 3.98 Å
Volume 191.6 Å³ per formula unit, formation energy -249 kJ/mol

CsGa7
Space group R-3m (No. 166), 48 atoms in the conventional cell
Cell: a = 6.619 Å, c = 28.816 Å
Cs ×6 at 0.3333 0.6667 0.8606; neighbours 18 Ga at 3.75–4.34 Å, 3 Cs at 4.13 Å
Ga ×18 at 0.8596 0.7192 0.9237; neighbours 6 Ga at 2.58–2.82 Å, 3 Cs at 3.75–3.79 Å
Ga ×6 at 0.6667 0.3333 0.7891; neighbours 4 Ga at 2.55–2.58 Å, 6 Cs at 3.85–4.34 Å
Ga ×18 at 0.1332 0.8668 0.6853; neighbours 7 Ga at 2.53–2.82 Å, 1 Cs at 3.80 Å
Volume 182.3 Å³ per formula unit, formation energy -120 kJ/mol

CsGaH4
Space group Pnma (No. 62), 24 atoms in the conventional cell
Cell: a = 9.846 Å, b = 5.794 Å, c = 7.747 Å
Cs ×4 at 0.1864 0.7500 0.3381; neighbours 12 H at 3.03–3.49 Å
Ga ×4 at 0.5576 0.7500 0.6954; neighbours 4 H at 1.59 Å
H ×4 at 0.4086 0.7500 0.6170; neighbours 1 Ga at 1.59 Å, 3 Cs at 3.07–3.49 Å
H ×4 at 0.6736 0.7500 0.5523; neighbours 1 Ga at 1.59 Å, 3 Cs at 3.03–3.32 Å
H ×8 at 0.4226 0.4724 0.1849; neighbours 1 Ga at 1.60 Å, 3 Cs at 3.06–3.17 Å
Volume 110.5 Å³ per formula unit, formation energy -145 kJ/mol

Cs2NaGaH6
Space group Fm-3m (No. 225), 40 atoms in the conventional cell
Cell: a = 8.484 Å
Cs ×8 at 0.2500 0.2500 0.2500; neighbours 12 H at 3.02 Å
Na ×4 at 0.0000 0.0000 0.5000; neighbours 6 H at 2.45 Å
Ga ×4 at 0.5000 0.5000 0.0000; neighbours 6 H at 1.80 Å
H ×24 at 0.2882 0.0000 0.5000; neighbours 1 Ga at 1.80 Å, 1 Na at 2.45 Å, 4 Cs at 3.02 Å
Volume 152.7 Å³ per formula unit, formation energy -197 kJ/mol
Same arrangement of atoms: Ba2SrFeO6, Rb2KVF6, Ba2LaWO6, Rb2TlAlF6